## Lowest-energy products of mixtures of solids, 0 K (computed, from a machine-learned potential)

NiS + BeS: no products of lower energy found

3 CuSe + MnSe = Cu3Se2 + MnSe2
Formation energies (eV): CuSe −0.43; MnSe −1.92; Cu3Se2 −1.23; MnSe2 −2.10.
ΔE = 1×(−1.23) + 1×(−2.10) − 3×(−0.43) − 1×(−1.92) = −0.12 ± 0.2 eV

PaCl5 + AuCl3: no products of lower energy found

MnI2 + TmI3: no products of lower energy found

ScI3 + CoI2: no products of lower energy found
ZrS2 + Re: no products of lower energy found
2 CoCl2 + Hf → 2 Co + HfCl4   -375 ± 13 kJ/mol
GeO2 + MgO → MgGeO3   -33 ± 8 kJ/mol
Si3N4 + AcN: no products of lower energy found
2 TiF4 + V → 2 TiF3 + VF2   -279 ± 20 kJ/mol

3 NiI2 + 2 Sm → 3 Ni + 2 SmI3   -210 ± 5 kcal/mol
BaBr2 + YbBr3: no products of lower energy found
YCl3 + Co: no products of lower energy found
NH3 + Hf3N4: no products of lower energy found
InF3 + 3 Cs → In + 3 CsF   -145 ± 3 kcal/mol
Dy2O3 + Pu: no products of lower energy found
SiSe2 + 4 Rb → Si + 2 Rb2Se   -137 ± 6 kcal/mol
LaF3 + Fe: no products of lower energy found

3 Rb2O + 2 Ho ⟶ 6 Rb + Ho2O3
Formation energies (kcal/mol): Rb2O -77.4; Ho 0.0; Rb 0.0; Ho2O3 -451.2.
ΔE = 6×(0.0) + 1×(-451.2) − 3×(-77.4) − 2×(0.0) ≈ -219 ± 5 kcal/mol

Ga2O3 + Tc2O7: no products of lower energy found

4 Li3N + 3 Zr ⟶ 10 Li + 2 ZrN + Li2ZrN2
Formation energies (kcal/mol): Li3N -40.11; Zr 0.00; Li 0.00; ZrN -87.05; Li2ZrN2 -143.79.
ΔE = 10×(0.00) + 2×(-87.05) + 1×(-143.79) − 4×(-40.11) − 3×(0.00) ≈ -157 ± 40 kcal/mol

HgF2 + TaF5: no products of lower energy found
PbS + PdS2: no products of lower energy found
ReSe2 + SrSe: no products of lower energy found
UTe3 + Hg ⟶ HgTe + UTe2   -23 ± 18 kJ/mol
LiI + Hg2I2: no products of lower energy found
TiTe2 + HfTe2: no products of lower energy found

Dy2Te3 + Tm2Te3: no products of lower energy found
NdN + Ta3N5: no products of lower energy found